Bond lengths by coordination number (calculated, from a machine-learned potential)

| bond | neighbours | average length, median (Å) | average length, middle 80% (Å) | crystals | example |
| --- | --- | --- | --- | --- | --- |
| Ru–Te | 6 | 2.64 | 2.62–2.66 | 6 | RuTe8Cl2 |
| Rh–Te | 6 | 2.65 | 2.63–2.67 | 9 | RhTe6Br3 |
| Pd–Te | 6 | 2.69 | 2.68–2.70 | 5 | Pd5Te8Se2 |
| Ag–Te | 6 | 3.01 | 2.88–3.08 | 12 | AgSbTe2 |
| Cd–Te | 6 | 3.00 | 2.99–3.11 | 6 | CdTlTe2 |